## Crystal structures (calculated, ±3 kJ/mol per atom)

TbVO2
Space group I4_1/amd (No. 141), 32 atoms in the conventional cell, origin choice 2
Cell: a = 6.088 Å, c = 11.499 Å
Tb ×8 at 0.5000 0.0000 0.0000; neighbours 6 O at 2.32 Å
V ×8 at 0.0000 0.5000 0.0000; neighbours 4 O at 2.13 Å
O ×16 at 0.2266 0.2500 0.0484; neighbours 2 V at 2.13 Å, 3 Tb at 2.32 Å
Volume 53.3 Å³ per formula unit, formation energy -960 kJ/mol

Li3Mn2P3O12
Space group C2/m (No. 12), 80 atoms in the conventional cell
Cell: a = 7.849 Å, b = 5.348 Å, c = 18.697 Å, β = 90.19 °
Li ×4 at 0.3226 0.0000 0.4106; neighbours 4 O at 1.87–2.06 Å
Li ×4 at 0.9988 0.0000 0.6662; neighbours 6 O at 1.95–2.23 Å
Li ×4 at 0.6779 0.0000 0.2566; neighbours 4 O at 1.90–2.07 Å
Mn ×2 at 0.5000 0.5000 0.0000; neighbours 6 O at 1.85–2.11 Å
Mn ×4 at 0.9989 0.0000 0.8325; neighbours 6 O at 1.83–2.14 Å
Mn ×2 at 0.0000 0.0000 0.5000; neighbours 6 O at 1.87–2.06 Å
P ×4 at 0.6532 0.0000 0.0840; neighbours 4 O at 1.52–1.55 Å
P ×4 at 0.3479 0.0000 0.2482; neighbours 4 O at 1.49–1.55 Å
P ×4 at 0.6503 0.0000 0.4189; neighbours 4 O at 1.49–1.56 Å
O ×4 at 0.7682 0.0000 0.0188; neighbours 1 P at 1.52 Å, 1 Mn at 1.85 Å
O ×4 at 0.7533 0.0000 0.6843; neighbours 1 P at 1.49 Å, 2 Li at 1.87–1.96 Å
O ×8 at 0.5314 0.7696 0.4222; neighbours 1 P at 1.55 Å, 2 Li at 2.06–2.21 Å, 1 Mn at 2.06 Å
O ×8 at 0.5322 0.2303 0.7561; neighbours 1 P at 1.55 Å, 1 Mn at 2.05 Å, 2 Li at 2.07–2.23 Å
O ×4 at 0.7681 0.0000 0.8183; neighbours 1 P at 1.54 Å, 1 Mn at 1.83 Å
O ×8 at 0.4607 0.7632 0.9171; neighbours 1 P at 1.55 Å, 2 Mn at 2.11–2.14 Å
O ×4 at 0.7565 0.0000 0.3529; neighbours 1 P at 1.49 Å, 2 Li at 1.90–1.95 Å
O ×4 at 0.2369 0.0000 0.5125; neighbours 1 P at 1.56 Å, 1 Mn at 1.87 Å, 1 Li at 2.02 Å
O ×4 at 0.2399 0.0000 0.8467; neighbours 1 P at 1.54 Å, 1 Mn at 1.91 Å, 1 Li at 2.04 Å
Volume 196.2 Å³ per formula unit, formation energy -4773 kJ/mol

As2Se3
Space group P2_1/c (No. 14), 20 atoms in the conventional cell
Cell: a = 4.242 Å, b = 9.827 Å, c = 12.717 Å, β = 108.90 °
As ×4 at 0.8693 0.1965 0.2643; neighbours 3 Se at 2.41–2.44 Å
As ×4 at 0.6054 0.3263 0.4904; neighbours 3 Se at 2.39–2.45 Å
Se ×4 at 0.3722 0.1178 0.4032; neighbours 2 As at 2.39–2.41 Å
Se ×4 at 0.8200 0.4120 0.3473; neighbours 2 As at 2.41–2.43 Å
Se ×4 at 0.0638 0.2987 0.1220; neighbours 2 As at 2.44 Å
Volume 125.4 Å³ per formula unit, formation energy -68 kJ/mol